Relaxed crystal structures (computed, from a machine-learned potential, ±0.7 kcal/mol per atom)

MgBi4O8
Space group P1 (No. 1), 13 atoms in the conventional cell
Cell: a = 6.208 Å, b = 6.466 Å, c = 6.666 Å, α = 102.23 °, β = 109.16 °, γ = 114.50 °
Mg ×1 at 0.5089 0.0359 0.9742; neighbours 5 O at 2.05–2.18 Å
Bi ×1 at 0.5603 0.9848 0.5143; neighbours 6 O at 2.02–2.26 Å
Bi ×1 at 0.0470 0.5082 0.9732; neighbours 5 O at 2.12–2.86 Å
Bi ×1 at 0.2292 0.2851 0.4505; neighbours 6 O at 2.05–2.79 Å
Bi ×1 at 0.8925 0.6222 0.4627; neighbours 5 O at 2.09–2.81 Å
O ×1 at 0.5774 0.7012 0.3243; neighbours 3 Bi at 2.06–2.86 Å
O ×1 at 0.1353 0.9018 0.3823; neighbours 3 Bi at 2.12–2.26 Å
O ×1 at 0.9226 0.2263 0.1582; neighbours 2 Bi at 2.05–2.42 Å, 1 Mg at 2.07 Å
O ×1 at 0.4364 0.7747 0.6851; neighbours 3 Bi at 2.02–2.81 Å, 1 Mg at 2.05 Å
O ×1 at 0.5054 0.1449 0.2848; neighbours 3 Bi at 2.04–2.67 Å, 1 Mg at 2.05 Å
O ×1 at 0.0753 0.7936 0.8246; neighbours 2 Bi at 2.09–2.24 Å, 1 Mg at 2.18 Å
O ×1 at 0.9863 0.2427 0.6661; neighbours 3 Bi at 2.16–2.38 Å
O ×1 at 0.6234 0.2785 0.7997; neighbours 3 Bi at 2.12–2.79 Å, 1 Mg at 2.17 Å
Volume 210.3 Å³ per formula unit, formation energy -360 kcal/mol

---

Na42Mg8Ta16Si33S3O144
Space group P1 (No. 1), 246 atoms in the conventional cell
Cell: a = 8.971 Å, b = 15.501 Å, c = 21.785 Å, α = 90.29 °, β = 90.20 °, γ = 90.00 °
Na: neighbours 6 to 8 O at 2.22–3.05 Å
Mg: neighbours 6 O at 1.96–2.50 Å
Ta: neighbours 6 O at 1.85–2.26 Å
Si: neighbours 4 O at 1.56–1.70 Å
S: neighbours 4 O at 1.43–1.51 Å
O: neighbours 0 to 1 S at 1.43–1.51 Å, 0 to 1 Ta at 1.85–2.26 Å, 0 to 3 Na at 2.22–3.05 Å, 0 to 1 Si at 1.56–1.70 Å, 0 to 1 Mg at 1.96–2.50 Å
Volume 3029.3 Å³ per formula unit, formation energy -16046 kcal/mol

---

Cu3P2NO6
Space group Pna2_1 (No. 33), 48 atoms in the conventional cell
Cell: a = 16.883 Å, b = 5.651 Å, c = 6.674 Å
Cu ×4 at 0.0811 0.3754 0.6016; neighbours 2 O at 1.96–2.10 Å, 2 P at 2.18–2.25 Å
Cu ×4 at 0.1444 0.9872 0.7597; neighbours 2 O at 2.06–2.16 Å, 1 P at 2.23 Å
Cu ×4 at 0.0696 0.6782 0.2614; neighbours 2 O at 1.90–2.00 Å
P ×4 at 0.0969 0.3039 0.9198; neighbours 2 O at 1.51–1.69 Å, 2 Cu at 2.18–2.23 Å
P ×4 at 0.0405 0.7320 0.7129; neighbours 2 O at 1.52–1.71 Å, 1 Cu at 2.25 Å
N ×4 at 0.2181 0.2207 0.4038; neighbours 3 O at 1.24–1.26 Å
O ×4 at 0.9968 0.7727 0.4837; neighbours 2 P at 1.69–1.71 Å, 1 Cu at 2.00 Å
O ×4 at 0.9717 0.7449 0.8603; neighbours 1 P at 1.52 Å, 1 Cu at 1.96 Å
O ×4 at 0.3767 0.9959 0.5633; neighbours 1 P at 1.51 Å, 1 Cu at 1.90 Å
O ×4 at 0.1937 0.4128 0.4736; neighbours 1 N at 1.25 Å, 1 Cu at 2.10 Å
O ×4 at 0.2736 0.2188 0.2820; neighbours 1 N at 1.24 Å, 1 Cu at 2.06 Å
O ×4 at 0.1868 0.0284 0.4559; neighbours 1 N at 1.26 Å, 1 Cu at 2.16 Å
Volume 159.2 Å³ per formula unit, formation energy -188 kcal/mol

---

BaSb2Se4
Space group P2_1/c (No. 14), 56 atoms in the conventional cell
Cell: a = 8.446 Å, b = 20.720 Å, c = 12.358 Å, β = 131.87 °
Ba ×4 at 0.8352 0.2035 0.3925; neighbours 9 Se at 3.25–4.28 Å
Ba ×4 at 0.6596 0.8086 0.1082; neighbours 9 Se at 3.32–3.61 Å
Sb ×4 at 0.1043 0.0331 0.4038; neighbours 4 Se at 2.61–2.82 Å
Sb ×4 at 0.5115 0.0056 0.8574; neighbours 4 Se at 2.56–3.08 Å
Sb ×4 at 0.1197 0.3896 0.6167; neighbours 4 Se at 2.57–2.92 Å
Sb ×4 at 0.6595 0.3782 0.1390; neighbours 3 Se at 2.58–2.61 Å
Se ×4 at 0.6879 0.1454 0.8567; neighbours 2 Sb at 2.58–2.92 Å, 2 Ba at 3.29–3.38 Å
Se ×4 at 0.1021 0.0757 0.6020; neighbours 3 Sb at 2.61–3.08 Å, 2 Ba at 3.32–3.61 Å
Se ×4 at 0.7341 0.6553 0.0751; neighbours 2 Sb at 2.61–2.80 Å, 2 Ba at 3.32–3.53 Å
Se ×4 at 0.4820 0.4624 0.8332; neighbours 2 Sb at 2.56–2.80 Å, 1 Ba at 4.28 Å
Se ×4 at 0.7367 0.0879 0.1768; neighbours 2 Sb at 2.67 Å, 2 Ba at 3.25–3.53 Å
Se ×4 at 0.8666 0.9421 0.0726; neighbours 2 Sb at 2.65–2.67 Å, 1 Ba at 3.45 Å
Se ×4 at 0.1836 0.7305 0.8562; neighbours 1 Sb at 2.59 Å, 4 Ba at 3.26–3.43 Å
Se ×4 at 0.2960 0.2171 0.1406; neighbours 1 Sb at 2.57 Å, 4 Ba at 3.36–3.44 Å
Volume 201.3 Å³ per formula unit, formation energy -150 kcal/mol


Relaxed crystal structures (±0.05 eV/atom)

MgCoV3O8
Space group P1 (No. 1), 13 atoms in the conventional cell
Cell: a = 5.353 Å, b = 5.494 Å, c = 6.610 Å, α = 90.10 °, β = 91.07 °, γ = 91.77 °
Mg ×1 at 0.1235 0.5169 0.3942; neighbours 5 O at 1.99–2.12 Å
V ×1 at 0.9303 0.0396 0.0849; neighbours 4 O at 1.67–1.86 Å
V ×1 at 0.5831 0.4748 0.6594; neighbours 4 O at 1.67–1.90 Å
V ×1 at 0.4030 0.9835 0.3575; neighbours 4 O at 1.71–1.85 Å
Co ×1 at 0.0996 0.5499 0.8901; neighbours 4 O at 1.96–2.00 Å
O ×1 at 0.0211 0.3515 0.1314; neighbours 1 V at 1.79 Å, 1 Co at 1.98 Å, 1 Mg at 2.02 Å
O ×1 at 0.9103 0.4625 0.6348; neighbours 1 V at 1.77 Å, 1 Mg at 1.99 Å, 1 Co at 2.00 Å
O ×1 at 0.6029 0.9700 0.1591; neighbours 2 V at 1.71–1.86 Å
O ×1 at 0.4334 0.7173 0.5157; neighbours 2 V at 1.81–1.83 Å, 1 Mg at 2.11 Å
O ×1 at 0.3854 0.2587 0.4929; neighbours 2 V at 1.76–1.90 Å, 1 Mg at 2.12 Å
O ×1 at 0.4568 0.4809 0.8890; neighbours 1 V at 1.67 Å, 1 Co at 1.96 Å
O ×1 at 0.0889 0.8601 0.2834; neighbours 2 V at 1.85 Å, 1 Mg at 2.04 Å
O ×1 at 0.0092 0.8931 0.8744; neighbours 1 V at 1.67 Å, 1 Co at 1.96 Å
Volume 194.3 Å³ per formula unit, formation energy -2.216 eV/atom

HNSeO4
Space group P1 (No. 1), 21 atoms in the conventional cell
Cell: a = 4.518 Å, b = 7.769 Å, c = 9.457 Å, α = 70.46 °, β = 77.31 °, γ = 83.79 °
H ×1 at 0.6364 0.9134 0.9963; neighbours 1 O at 1.00 Å
H ×1 at 0.8302 0.4390 0.3355; neighbours 1 O at 0.99 Å
H ×1 at 0.1785 0.9099 0.6658; neighbours 1 O at 1.00 Å
Se ×1 at 0.0228 0.0079 0.0654; neighbours 4 O at 1.60–1.71 Å
Se ×1 at 0.4152 0.2953 0.3348; neighbours 2 O at 1.74–1.79 Å
Se ×1 at 0.7604 0.7852 0.6420; neighbours 3 O at 1.64–1.77 Å
N ×1 at 0.3300 0.8543 0.3218; neighbours 1 O at 1.08 Å
N ×1 at 0.9459 0.5872 0.9535; neighbours 1 O at 1.09 Å
N ×1 at 0.1213 0.3025 0.6418; neighbours 1 O at 1.12 Å
O ×1 at 0.3002 0.8506 0.1004; neighbours 1 Se at 1.66 Å
O ×1 at 0.8533 0.9426 0.9471; neighbours 1 H at 1.00 Å, 1 Se at 1.71 Å
O ×1 at 0.7875 0.9857 0.2270; neighbours 1 Se at 1.63 Å
O ×1 at 0.1466 0.2078 0.9747; neighbours 1 Se at 1.60 Å
O ×1 at 0.1119 0.3931 0.4340; neighbours 1 Se at 1.74 Å
O ×1 at 0.3519 0.2389 0.6531; neighbours 1 N at 1.12 Å
O ×1 at 0.6832 0.4728 0.2665; neighbours 1 H at 0.99 Å, 1 Se at 1.79 Å
O ×1 at 0.1754 0.5454 0.9742; neighbours 1 N at 1.09 Å
O ×1 at 0.0425 0.9492 0.5898; neighbours 1 H at 1.00 Å, 1 Se at 1.77 Å
O ×1 at 0.3786 0.7160 0.3899; neighbours 1 N at 1.08 Å
O ×1 at 0.4820 0.8487 0.7597; neighbours 1 Se at 1.64 Å
O ×1 at 0.9506 0.6040 0.7474; neighbours 1 Se at 1.70 Å
Volume 101.7 Å³ per formula unit, formation energy -0.430 eV/atom

PbRe2O8
Space group P31m (No. 157), 33 atoms in the conventional cell
Cell: a = 11.285 Å, c = 4.565 Å
Re ×3 at 0.3811 0.0000 0.9872; neighbours 4 O at 1.71–1.74 Å
Re ×3 at 0.2866 0.2866 0.4899; neighbours 4 O at 1.71–1.74 Å
Pb ×1 at 0.0000 0.0000 0.0126; neighbours 6 O at 2.44–2.66 Å
Pb ×2 at 0.3333 0.6667 0.4673; neighbours 6 O at 2.50 Å
O ×3 at 0.6139 0.6139 0.6124; neighbours 1 Re at 1.71 Å
O ×3 at 0.1394 0.1394 0.6033; neighbours 1 Re at 1.74 Å, 1 Pb at 2.44 Å
O ×6 at 0.2867 0.4326 0.6071; neighbours 1 Re at 1.73 Å, 1 Pb at 2.50 Å
O ×3 at 0.2337 0.0000 0.0922; neighbours 1 Re at 1.73 Å, 1 Pb at 2.66 Å
O ×6 at 0.5272 0.1489 0.1015; neighbours 1 Re at 1.74 Å, 1 Pb at 2.51 Å
O ×3 at 0.7148 0.0000 0.1152; neighbours 1 Re at 1.71 Å
Volume 167.8 Å³ per formula unit, formation energy -1.565 eV/atom

TlNb2PS10
Space group Pc (No. 7), 28 atoms in the conventional cell
Cell: a = 6.913 Å, b = 7.300 Å, c = 12.971 Å, β = 106.38 °
Nb ×2 at 0.3191 0.9422 0.1597; neighbours 8 S at 2.47–2.64 Å, 1 Nb at 2.86 Å
Nb ×2 at 0.3265 0.9364 0.8706; neighbours 8 S at 2.47–2.63 Å, 1 Nb at 2.86 Å
Tl ×2 at 0.7396 0.4927 0.6105; neighbours 6 S at 3.08–3.42 Å
P ×2 at 0.1642 0.5935 0.9897; neighbours 4 S at 1.97–2.08 Å
S ×2 at 0.3693 0.4102 0.4019; neighbours 1 P at 2.05 Å, 1 Nb at 2.57 Å, 1 Tl at 3.21 Å
S ×2 at 0.0584 0.1386 0.4739; neighbours 1 P at 2.08 Å, 2 Nb at 2.63 Å
S ×2 at 0.3902 0.8318 0.5245; neighbours 1 S at 2.06 Å, 2 Nb at 2.55 Å, 1 Tl at 3.42 Å
S ×2 at 0.0463 0.8874 0.2494; neighbours 1 S at 2.05 Å, 2 Nb at 2.48–2.51 Å
S ×2 at 0.5872 0.1322 0.8250; neighbours 1 S at 2.03 Å, 2 Nb at 2.47–2.50 Å
S ×2 at 0.0655 0.1504 0.1989; neighbours 1 S at 2.05 Å, 2 Nb at 2.48–2.52 Å, 1 Tl at 3.42 Å
S ×2 at 0.3066 0.5852 0.1514; neighbours 1 P at 2.05 Å, 1 Nb at 2.61 Å, 1 Tl at 3.23 Å
S ×2 at 0.9530 0.5943 0.4393; neighbours 1 P at 1.97 Å, 1 Tl at 3.08 Å
S ×2 at 0.5850 0.9493 0.0544; neighbours 1 S at 2.06 Å, 2 Nb at 2.55–2.58 Å, 1 Tl at 3.41 Å
S ×2 at 0.5894 0.1344 0.2815; neighbours 1 S at 2.03 Å, 2 Nb at 2.47–2.51 Å
Volume 314.0 Å³ per formula unit, formation energy -0.691 eV/atom

Zr2NiIn5
Space group P4_2/mnm (No. 136), 32 atoms in the conventional cell
Cell: a = 10.023 Å, c = 6.623 Å
Zr ×4 at 0.6970 0.3030 0.0000; neighbours 1 Ni at 2.67 Å, 10 In at 3.06–3.13 Å, 2 Zr at 3.34 Å
Zr ×4 at 0.6644 0.3356 0.5000; neighbours 2 Ni at 2.84 Å, 10 In at 3.04–3.18 Å, 2 Zr at 3.34 Å
In ×16 at 0.7004 0.0577 0.7240; neighbours 1 Ni at 2.67 Å, 5 In at 2.97–3.43 Å, 4 Zr at 3.06–3.18 Å
In ×4 at 0.0000 0.0000 0.2959; neighbours 2 Ni at 2.54 Å, 5 In at 2.70–3.06 Å, 4 Zr at 3.04–3.10 Å
Ni ×4 at 0.6143 0.6143 0.5000; neighbours 6 In at 2.54–2.67 Å, 3 Zr at 2.67–2.84 Å
Volume 166.3 Å³ per formula unit, formation energy -0.410 eV/atom

Li3Mn3Ti2O10
Space group P-1 (No. 2), 18 atoms in the conventional cell
Cell: a = 4.972 Å, b = 5.145 Å, c = 7.646 Å, α = 75.49 °, β = 74.92 °, γ = 81.09 °
Li ×1 at 0.0000 0.5000 0.5000; neighbours 4 O at 1.92–2.09 Å
Li ×2 at 0.5070 0.7638 0.4024; neighbours 6 O at 2.04–2.26 Å
Ti ×2 at 0.0298 0.8798 0.6838; neighbours 6 O at 1.79–2.12 Å, 1 Ti at 2.84 Å
Mn ×1 at 0.5000 0.0000 0.0000; neighbours 6 O at 1.93–2.22 Å
Mn ×2 at 0.9912 0.3123 0.8949; neighbours 6 O at 1.90–2.34 Å
O ×2 at 0.2373 0.9959 0.8488; neighbours 3 Mn at 1.93–2.34 Å, 1 Ti at 2.06 Å, 1 Li at 2.20 Å
O ×2 at 0.8042 0.6577 0.9295; neighbours 3 Mn at 1.92–2.22 Å, 1 Ti at 2.08 Å
O ×2 at 0.7867 0.8767 0.5263; neighbours 2 Ti at 1.89–1.92 Å, 3 Li at 2.09–2.26 Å
O ×2 at 0.2537 0.8085 0.2161; neighbours 2 Mn at 1.90–1.93 Å, 1 Li at 2.09 Å, 1 Ti at 2.12 Å
O ×2 at 0.2287 0.5679 0.6472; neighbours 1 Ti at 1.79 Å, 3 Li at 1.92–2.14 Å, 1 Mn at 2.19 Å
Volume 182.0 Å³ per formula unit, formation energy -2.521 eV/atom